Relaxed crystal structure (computed, ±0.05 eV/atom)

Ti3Nb
Space group Amm2 (No. 38), 8 atoms in the conventional cell
Cell: a = 9.423 Å, b = 3.023 Å, c = 4.939 Å
Ti ×2 at 0.5000 0.5000 0.6505; neighbours 14 Ti at 2.87–3.94 Å
Ti ×4 at 0.7475 0.5000 0.2943; neighbours 4 Nb at 2.82–3.55 Å, 10 Ti at 2.87–3.94 Å
Nb ×2 at 0.0000 0.5000 0.7611; neighbours 8 Ti at 2.82–3.55 Å, 6 Nb at 2.90–3.02 Å
Volume 70.4 Å³ per formula unit, formation energy 0.066 eV/atom

Crystal structures of Mg6TiNb (±7 meV/atom)

A) Amm2, 164.2 Å³ per formula unit, relative energy 66 meV/atom; a = 4.977 Å, b = 5.906 Å, c = 11.170 Å
   Mg (0.000, 0.250, 0.424): 8 Mg at 2.95–3.12 Å, 2 Ti at 3.13–3.19 Å, 2 Nb at 3.16 Å
   Mg (0.500, 0.746, 0.084): 8 Mg at 2.91–3.31 Å, 2 Nb at 3.05 Å, 2 Ti at 3.06 Å
   Mg (0.500, 0.000, 0.319): 10 Mg at 2.95–3.30 Å, 2 Ti at 2.99 Å
   Mg (0.500, 0.500, 0.320): 10 Mg at 2.95–3.31 Å, 2 Nb at 2.98 Å
   Ti (0.000, 0.000, 0.170): 2 Nb at 2.95 Å, 10 Mg at 2.99–3.19 Å
   Nb (0.000, 0.500, 0.174): 2 Ti at 2.95 Å, 10 Mg at 2.98–3.16 Å

B) Amm2, 164.5 Å³ per formula unit, relative energy 0 meV/atom; a = 4.862 Å, b = 6.065 Å, c = 11.157 Å
   Mg (0.500, 0.260, 0.076): 8 Mg at 2.91–3.21 Å, 2 Ti at 2.92–3.43 Å, 2 Nb at 3.13 Å
   Mg (0.500, 0.000, 0.327): 10 Mg at 2.98–3.21 Å, 2 Ti at 3.04 Å
   Mg (0.000, 0.742, 0.426): 8 Mg at 2.94–3.23 Å, 2 Nb at 2.95–3.40 Å, 2 Ti at 3.16 Å
   Mg (0.000, 0.000, 0.172): 10 Mg at 2.98–3.23 Å, 2 Nb at 3.04 Å
   Ti (0.500, 0.500, 0.302): 2 Nb at 2.71 Å, 10 Mg at 2.92–3.43 Å
   Nb (0.000, 0.500, 0.196): 2 Ti at 2.71 Å, 10 Mg at 2.95–3.40 Å

Relaxed crystal structures (±3 kJ/mol per atom)

### Li2Ti7Nb6O30
Space group P1 (No. 1), 45 atoms in the conventional cell
Cell: a = 5.084 Å, b = 5.090 Å, c = 23.197 Å, α = 89.74 °, β = 89.75 °, γ = 60.15 °
Li ×1 at 0.9986 0.9945 0.9276; neighbours 6 O at 1.98–2.42 Å
Li ×1 at 0.3234 0.3509 0.5772; neighbours 6 O at 1.92–2.40 Å
Ti ×1 at 0.6615 0.6634 0.9824; neighbours 6 O at 1.84–2.13 Å
Ti ×1 at 0.6660 0.6774 0.3060; neighbours 6 O at 1.79–2.21 Å
Ti ×1 at 0.6622 0.6684 0.7137; neighbours 6 O at 1.87–2.08 Å
Ti ×1 at 0.3249 0.3385 0.6961; neighbours 6 O at 1.85–2.09 Å
Ti ×1 at 0.3443 0.3276 0.2819; neighbours 6 O at 1.86–2.07 Å
Ti ×1 at 0.3388 0.3261 0.0129; neighbours 6 O at 1.81–2.13 Å
Ti ×1 at 0.3280 0.3372 0.8862; neighbours 6 O at 1.81–2.12 Å
Nb ×1 at 0.0160 0.0048 0.1979; neighbours 6 O at 1.85–2.13 Å
Nb ×1 at 0.9902 0.0036 0.8014; neighbours 6 O at 1.87–2.13 Å
Nb ×1 at 0.9771 0.0342 0.4958; neighbours 6 O at 1.86–2.09 Å
Nb ×1 at 0.6924 0.6483 0.1099; neighbours 6 O at 1.83–2.15 Å
Nb ×1 at 0.6592 0.6879 0.5881; neighbours 6 O at 1.86–2.14 Å
Nb ×1 at 0.3369 0.3583 0.4075; neighbours 6 O at 1.82–2.20 Å
O ×1 at 0.6911 0.3387 0.5496; neighbours 2 Nb at 1.93–1.96 Å, 1 Li at 1.94 Å
O ×1 at 0.7091 0.3215 0.1520; neighbours 2 Nb at 1.89–1.91 Å
O ×1 at 0.4227 0.5878 0.6525; neighbours 2 Ti at 1.87–2.05 Å, 1 Nb at 2.13 Å, 1 Li at 2.32 Å
O ×1 at 0.4090 0.6073 0.0461; neighbours 2 Ti at 1.81–2.06 Å, 1 Nb at 2.15 Å
O ×1 at 0.0069 0.3193 0.2498; neighbours 2 Ti at 1.89–2.21 Å, 1 Nb at 1.99 Å
O ×1 at 0.3379 0.6686 0.2505; neighbours 2 Ti at 1.86–2.13 Å, 1 Nb at 2.07 Å
O ×1 at 0.9903 0.4235 0.6520; neighbours 2 Ti at 1.85–2.08 Å, 1 Nb at 2.14 Å, 1 Li at 2.32 Å
O ×1 at 0.9772 0.3971 0.0472; neighbours 2 Ti at 1.86–2.13 Å, 1 Nb at 2.00 Å
O ×1 at 0.3285 0.9542 0.1498; neighbours 2 Nb at 1.85–1.96 Å
O ×1 at 0.3232 0.9856 0.5495; neighbours 2 Nb at 1.86–2.07 Å, 1 Li at 1.97 Å
O ×1 at 0.3285 0.0017 0.7468; neighbours 2 Ti at 1.87–2.07 Å, 1 Nb at 2.13 Å
O ×1 at 0.9694 0.7071 0.5492; neighbours 2 Nb at 1.86–2.09 Å, 1 Li at 1.92 Å
O ×1 at 0.4029 0.0119 0.3438; neighbours 2 Ti at 1.79–2.06 Å, 1 Nb at 2.20 Å
O ×1 at 0.3652 0.0150 0.9489; neighbours 3 Ti at 1.84–2.13 Å, 1 Li at 1.98 Å
O ×1 at 0.9630 0.7026 0.1528; neighbours 2 Nb at 1.83–1.99 Å
O ×1 at 0.0466 0.2720 0.8480; neighbours 1 Ti at 1.85 Å, 1 Nb at 1.88 Å, 1 Li at 2.40 Å
O ×1 at 0.6195 0.9668 0.0463; neighbours 2 Ti at 1.84–2.08 Å, 1 Nb at 2.08 Å
O ×1 at 0.5890 0.9890 0.6522; neighbours 2 Ti at 1.91–2.05 Å, 1 Nb at 2.04 Å, 1 Li at 2.40 Å
O ×1 at 0.0401 0.2931 0.4485; neighbours 2 Nb at 1.86–1.94 Å
O ×1 at 0.6793 0.9887 0.2505; neighbours 2 Ti at 1.87–2.06 Å, 1 Nb at 2.13 Å
O ×1 at 0.6655 0.0458 0.4496; neighbours 2 Nb at 1.89 Å
O ×1 at 0.6721 0.0433 0.8479; neighbours 1 Ti at 1.87 Å, 1 Nb at 1.87 Å, 1 Li at 2.42 Å
O ×1 at 0.0245 0.6026 0.9493; neighbours 3 Ti at 1.87–2.12 Å, 1 Li at 1.99 Å
O ×1 at 0.0232 0.5783 0.3437; neighbours 2 Ti at 1.85–2.07 Å, 1 Nb at 2.05 Å
O ×1 at 0.6679 0.3287 0.7471; neighbours 2 Ti at 1.88–2.09 Å, 1 Nb at 2.08 Å
O ×1 at 0.0005 0.6670 0.7469; neighbours 2 Ti at 1.88–2.04 Å, 1 Nb at 2.11 Å
O ×1 at 0.6097 0.3577 0.9488; neighbours 3 Ti at 1.88–2.08 Å, 1 Li at 1.98 Å
O ×1 at 0.5880 0.3924 0.3440; neighbours 2 Ti at 1.90–2.04 Å, 1 Nb at 2.01 Å
O ×1 at 0.2764 0.6690 0.8474; neighbours 1 Ti at 1.81 Å, 1 Nb at 1.92 Å, 1 Li at 2.42 Å
O ×1 at 0.2871 0.6758 0.4510; neighbours 2 Nb at 1.82–2.01 Å
Volume 520.7 Å³ per formula unit, formation energy -12907 kJ/mol

### Li2TiNb3O8
Space group P1 (No. 1), 56 atoms in the conventional cell
Cell: a = 8.508 Å, b = 8.525 Å, c = 8.528 Å, α = 89.29 °, β = 89.41 °, γ = 89.35 °
Li ×1 at 0.0142 0.0054 0.0068; neighbours 4 O at 1.83–1.91 Å
Li ×1 at 0.2376 0.2395 0.2363; neighbours 4 O at 1.87–2.02 Å
Li ×1 at 0.2528 0.7570 0.7500; neighbours 4 O at 1.95–2.02 Å
Li ×1 at 0.4787 0.9928 0.5009; neighbours 4 O at 1.90–2.01 Å
Li ×1 at 0.4971 0.4859 0.9944; neighbours 4 O at 1.93–2.00 Å
Li ×1 at 0.7520 0.2514 0.7578; neighbours 4 O at 1.93–2.01 Å
Li ×1 at 0.7601 0.7520 0.2482; neighbours 4 O at 1.97–2.02 Å
Li ×1 at 0.0027 0.5055 0.4880; neighbours 4 O at 1.91–1.98 Å
Ti ×1 at 0.1168 0.8845 0.3847; neighbours 6 O at 1.90–2.10 Å
Ti ×1 at 0.3915 0.1319 0.8837; neighbours 6 O at 1.89–2.08 Å
Ti ×1 at 0.6300 0.6280 0.6277; neighbours 6 O at 2.00–2.04 Å, 3 Nb at 2.86–2.89 Å
Ti ×1 at 0.8691 0.3704 0.1405; neighbours 6 O at 1.93–2.17 Å, 2 Nb at 2.73–2.86 Å
Nb ×1 at 0.1160 0.1364 0.6372; neighbours 6 O at 1.96–2.16 Å, 1 Nb at 2.74 Å
Nb ×1 at 0.1102 0.3623 0.8637; neighbours 6 O at 1.91–2.19 Å, 1 Nb at 2.74 Å
Nb ×1 at 0.1325 0.6331 0.1197; neighbours 6 O at 2.00–2.11 Å, 1 Nb at 2.78 Å
Nb ×1 at 0.3898 0.3833 0.6031; neighbours 6 O at 2.04–2.25 Å, 2 Nb at 2.61–2.63 Å
Nb ×1 at 0.3886 0.6015 0.3849; neighbours 6 O at 2.03–2.26 Å, 2 Nb at 2.61–2.63 Å
Nb ×1 at 0.3646 0.8597 0.1196; neighbours 6 O at 1.98–2.15 Å, 1 Nb at 2.78 Å
Nb ×1 at 0.6100 0.3836 0.3836; neighbours 6 O at 2.07–2.26 Å, 2 Nb at 2.63 Å
Nb ×1 at 0.6446 0.1238 0.1428; neighbours 6 O at 2.05–2.23 Å, 1 Nb at 2.57 Å, 1 Ti at 2.86 Å
Nb ×1 at 0.6450 0.8649 0.8668; neighbours 6 O at 2.06–2.25 Å, 2 Nb at 2.62–2.64 Å, 1 Ti at 2.89 Å
Nb ×1 at 0.8516 0.1336 0.3589; neighbours 6 O at 2.04–2.25 Å, 1 Nb at 2.57 Å, 1 Ti at 2.73 Å
Nb ×1 at 0.8641 0.8650 0.6446; neighbours 6 O at 2.05–2.22 Å, 2 Nb at 2.64 Å, 1 Ti at 2.86 Å
Nb ×1 at 0.8643 0.6464 0.8675; neighbours 6 O at 2.05–2.22 Å, 2 Nb at 2.62–2.65 Å, 1 Ti at 2.88 Å
O ×1 at 0.1093 0.1075 0.3866; neighbours 1 Ti at 1.90 Å, 1 Li at 2.02 Å, 2 Nb at 2.16–2.22 Å
O ×1 at 0.1152 0.8857 0.6124; neighbours 1 Ti at 1.94 Å, 1 Li at 1.98 Å, 2 Nb at 2.15 Å
O ×1 at 0.1188 0.6173 0.8866; neighbours 3 Nb at 2.00–2.19 Å, 1 Li at 2.01 Å
O ×1 at 0.1499 0.1271 0.8758; neighbours 1 Li at 1.91 Å, 2 Nb at 2.03–2.06 Å, 1 Ti at 2.06 Å
O ×1 at 0.1071 0.3869 0.1091; neighbours 1 Li at 1.99 Å, 1 Ti at 2.05 Å, 2 Nb at 2.11 Å
O ×1 at 0.1398 0.3765 0.6246; neighbours 1 Li at 1.97 Å, 3 Nb at 2.05–2.13 Å
O ×1 at 0.1387 0.6410 0.3548; neighbours 1 Li at 1.98 Å, 2 Nb at 2.01–2.17 Å, 1 Ti at 2.10 Å
O ×1 at 0.1250 0.8742 0.1494; neighbours 1 Li at 1.89 Å, 1 Ti at 2.01 Å, 2 Nb at 2.05–2.08 Å
O ×1 at 0.3543 0.1352 0.6429; neighbours 1 Li at 2.01 Å, 2 Nb at 2.03–2.16 Å, 1 Ti at 2.08 Å
O ×1 at 0.3569 0.3542 0.8642; neighbours 1 Ti at 1.92 Å, 1 Li at 2.00 Å, 2 Nb at 2.10–2.25 Å
O ×1 at 0.3768 0.6197 0.1364; neighbours 1 Li at 1.95 Å, 3 Nb at 2.05–2.13 Å
O ×1 at 0.3906 0.6223 0.6255; neighbours 1 Li at 1.95 Å, 1 Ti at 2.04 Å, 2 Nb at 2.05 Å
O ×1 at 0.3529 0.8631 0.3550; neighbours 1 Li at 2.00 Å, 2 Nb at 2.01–2.26 Å, 1 Ti at 2.03 Å
O ×1 at 0.3656 0.3622 0.3620; neighbours 1 Li at 1.87 Å, 3 Nb at 2.06–2.10 Å
O ×1 at 0.3868 0.1099 0.1054; neighbours 1 Ti at 1.90 Å, 1 Li at 2.01 Å, 2 Nb at 2.14–2.22 Å
O ×1 at 0.3829 0.8932 0.8899; neighbours 2 Nb at 1.98–2.25 Å, 1 Li at 2.02 Å, 1 Ti at 2.04 Å
O ×1 at 0.6279 0.3882 0.6251; neighbours 1 Li at 1.93 Å, 2 Nb at 2.04–2.07 Å, 1 Ti at 2.04 Å
O ×1 at 0.6260 0.6264 0.3899; neighbours 1 Li at 1.97 Å, 1 Ti at 2.03 Å, 2 Nb at 2.03–2.08 Å
O ×1 at 0.6155 0.8852 0.1159; neighbours 1 Li at 2.01 Å, 3 Nb at 2.07–2.15 Å
O ×1 at 0.6348 0.3634 0.1272; neighbours 1 Li at 1.93 Å, 1 Ti at 2.00 Å, 2 Nb at 2.05–2.20 Å
O ×1 at 0.6130 0.1158 0.8842; neighbours 1 Ti at 1.89 Å, 1 Li at 1.97 Å, 2 Nb at 2.16–2.23 Å
O ×1 at 0.6134 0.1282 0.3835; neighbours 1 Li at 1.90 Å, 3 Nb at 2.04–2.18 Å
O ×1 at 0.6225 0.8629 0.6258; neighbours 1 Li at 1.96 Å, 1 Ti at 2.00 Å, 2 Nb at 2.06 Å
O ×1 at 0.6243 0.6241 0.8638; neighbours 1 Li at 1.94 Å, 1 Ti at 2.01 Å, 2 Nb at 2.05 Å
O ×1 at 0.8745 0.3726 0.3663; neighbours 1 Li at 1.91 Å, 1 Ti at 1.93 Å, 2 Nb at 2.05–2.26 Å
O ×1 at 0.8838 0.1430 0.1101; neighbours 1 Li at 1.83 Å, 1 Ti at 1.96 Å, 2 Nb at 2.06–2.14 Å
O ×1 at 0.8860 0.8875 0.8862; neighbours 1 Li at 1.83 Å, 3 Nb at 2.07 Å
O ×1 at 0.8928 0.8878 0.3860; neighbours 1 Ti at 1.91 Å, 1 Li at 2.02 Å, 2 Nb at 2.13–2.22 Å
O ×1 at 0.8660 0.6253 0.6258; neighbours 1 Li at 1.94 Å, 1 Ti at 2.01 Å, 2 Nb at 2.05–2.07 Å
O ×1 at 0.8878 0.1163 0.6198; neighbours 3 Nb at 1.96–2.25 Å, 1 Li at 2.01 Å
O ×1 at 0.8883 0.3870 0.8866; neighbours 2 Nb at 1.91–2.22 Å, 1 Li at 1.99 Å, 1 Ti at 2.17 Å
O ×1 at 0.8888 0.6125 0.1118; neighbours 1 Li at 1.99 Å, 1 Ti at 2.08 Å, 2 Nb at 2.08–2.11 Å
Volume 154.6 Å³ per formula unit, formation energy -3614 kJ/mol

### Li2Ti3NbO8
Space group P4_332 (No. 212), 56 atoms in the conventional cell
Cell: a = 8.463 Å
Li ×8 at 0.4975 0.4975 0.4975; neighbours 4 O at 1.99–2.02 Å
Ti ×12 at 0.6228 0.6272 0.1250; neighbours 6 O at 1.99–2.01 Å
Nb ×4 at 0.6250 0.3750 0.8750; neighbours 6 O at 2.05 Å
O ×24 at 0.6104 0.6161 0.8878; neighbours 2 Ti at 2.01 Å, 1 Li at 2.02 Å, 1 Nb at 2.05 Å
O ×8 at 0.6120 0.1120 0.3880; neighbours 1 Li at 1.99 Å, 3 Ti at 1.99 Å
Volume 151.5 Å³ per formula unit, formation energy -3945 kJ/mol

### Li15Ti11Nb5O42
Space group P1 (No. 1), 73 atoms in the conventional cell
Cell: a = 5.056 Å, b = 5.058 Å, c = 32.546 Å, α = 89.86 °, β = 89.90 °, γ = 60.03 °
Li: neighbours 5 to 6 O at 1.92–2.48 Å
Ti: neighbours 6 O at 1.81–2.16 Å
Nb: neighbours 6 O at 1.90–2.06 Å
O: neighbours 0 to 3 Ti at 1.81–2.16 Å, 1 to 4 Li at 1.92–2.48 Å, 0 to 2 Nb at 1.90–2.06 Å
Volume 721.0 Å³ per formula unit, formation energy -20607 kJ/mol